# Crystal structures (calculated, machine-learned potential, ±0.03 eV/atom)

ZnC2N6Br4
Space group P-1 (No. 2), 26 atoms in the conventional cell
Cell: a = 7.048 Å, b = 7.293 Å, c = 10.663 Å, α = 106.29 °, β = 96.87 °, γ = 96.03 °
Zn ×2 at 0.2623 0.6980 0.2411; neighbours 2 N at 2.07–2.12 Å, 2 Br at 2.32–2.36 Å
C ×2 at 0.6348 0.9756 0.3466; neighbours 3 N at 1.26–1.38 Å
C ×2 at 0.6680 0.6620 0.9666; neighbours 3 N at 1.26–1.38 Å
Br ×2 at 0.8176 0.4458 0.1029; neighbours 1 N at 1.92 Å
Br ×2 at 0.6618 0.6930 0.4580; neighbours 1 N at 1.92 Å
Br ×2 at 0.1061 0.9404 0.1918; neighbours 1 Zn at 2.32 Å
Br ×2 at 0.1302 0.4821 0.3473; neighbours 1 Zn at 2.36 Å
N ×2 at 0.7964 0.1132 0.3928; neighbours 1 N at 1.29 Å, 1 C at 1.38 Å
N ×2 at 0.5369 0.8185 0.3420; neighbours 1 C at 1.26 Å, 1 Br at 1.92 Å, 1 Zn at 2.07 Å
N ×2 at 0.6613 0.1422 0.3106; neighbours 1 N at 1.29 Å, 1 C at 1.38 Å
N ×2 at 0.6509 0.8385 0.0502; neighbours 1 N at 1.29 Å, 1 C at 1.37 Å
N ×2 at 0.7062 0.4920 0.9438; neighbours 1 C at 1.26 Å, 1 Br at 1.92 Å, 1 Zn at 2.12 Å
N ×2 at 0.5974 0.8078 0.9250; neighbours 1 N at 1.29 Å, 1 C at 1.38 Å
Volume 258.4 Å³ per formula unit, formation energy 0.611 eV/atom

PrC2BrO7
Space group P2_1/c (No. 14), 44 atoms in the conventional cell
Cell: a = 5.986 Å, b = 13.904 Å, c = 7.630 Å, β = 103.28 °
Pr ×4 at 0.3688 0.6307 0.3470; neighbours 9 O at 2.25–3.00 Å
C ×4 at 0.9125 0.5402 0.4675; neighbours 2 O at 1.24–1.27 Å, 1 C at 1.53 Å
C ×4 at 0.6672 0.5728 0.9692; neighbours 2 O at 1.16 Å
Br ×4 at 0.1418 0.8417 0.3439; neighbours 1 O at 1.79 Å
O ×4 at 0.7071 0.5208 0.4733; neighbours 1 C at 1.27 Å, 2 Pr at 2.54–2.61 Å
O ×4 at 0.6386 0.5758 0.1144; neighbours 1 C at 1.16 Å, 1 Pr at 2.77 Å
O ×4 at 0.9839 0.6160 0.4148; neighbours 1 C at 1.24 Å, 1 Pr at 2.48 Å
O ×4 at 0.3140 0.4345 0.1781; neighbours 1 C at 1.16 Å, 1 Pr at 3.00 Å
O ×4 at 0.4641 0.7254 0.6254; neighbours 1 O at 1.33 Å, 2 Pr at 2.45–2.76 Å
O ×4 at 0.6360 0.7310 0.5419; neighbours 1 O at 1.33 Å, 1 Pr at 2.37 Å
O ×4 at 0.1343 0.6277 0.0710; neighbours 1 Br at 1.79 Å, 1 Pr at 2.25 Å
Volume 154.5 Å³ per formula unit, formation energy -1.429 eV/atom

PrC2BrO7
Space group P2_1/c (No. 14), 44 atoms in the conventional cell
Cell: a = 6.000 Å, b = 16.079 Å, c = 6.903 Å, β = 95.71 °
Pr ×4 at 0.4432 0.4532 0.2768; neighbours 8 O at 1.92–2.89 Å
C ×4 at 0.9327 0.4860 0.0836; neighbours 2 O at 1.24–1.26 Å, 1 C at 1.54 Å
C ×4 at 0.0931 0.3298 0.5638; neighbours 2 O at 1.16 Å
Br ×4 at 0.6133 0.2809 0.1388; neighbours 2 O at 1.74 Å
O ×4 at 0.7233 0.4813 0.0411; neighbours 1 C at 1.26 Å, 2 Pr at 2.49–2.55 Å
O ×4 at 0.1829 0.3203 0.4238; neighbours 1 C at 1.16 Å, 1 Pr at 2.89 Å
O ×4 at 0.0372 0.4700 0.2434; neighbours 1 C at 1.24 Å, 1 Pr at 2.44 Å
O ×4 at 0.9962 0.6620 0.2960; neighbours 1 C at 1.16 Å
O ×4 at 0.3924 0.3436 0.0451; neighbours 1 Br at 1.74 Å, 1 Pr at 2.38 Å
O ×4 at 0.6795 0.3359 0.3553; neighbours 1 Br at 1.75 Å, 1 Pr at 2.39 Å
O ×4 at 0.5538 0.5567 0.3859; neighbours 2 Pr at 1.92–2.33 Å
Volume 165.7 Å³ per formula unit, formation energy -1.404 eV/atom

PtC4S2Br2O2
Space group P-1 (No. 2), 44 atoms in the conventional cell
Cell: a = 8.540 Å, b = 8.754 Å, c = 12.164 Å, α = 82.12 °, β = 78.03 °, γ = 82.71 °
Pt ×2 at 0.8423 0.9081 0.4553; neighbours 2 S at 2.27–2.34 Å, 2 Br at 2.41 Å
Pt ×2 at 0.1874 0.5485 0.0054; neighbours 1 C at 2.02 Å, 3 Br at 2.42–2.61 Å
C ×2 at 0.3194 0.3722 0.5958; neighbours 1 O at 1.13 Å
C ×2 at 0.5120 0.3173 0.0457; neighbours 2 C at 1.33–1.42 Å, 1 S at 1.78 Å
C ×2 at 0.5977 0.2019 0.3953; neighbours 1 C at 1.22 Å, 1 S at 1.65 Å
C ×2 at 0.4999 0.2629 0.9434; neighbours 2 C at 1.32–1.42 Å, 1 S at 1.75 Å
C ×2 at 0.4254 0.8111 0.1436; neighbours 1 O at 1.14 Å, 1 C at 1.32 Å
C ×2 at 0.4264 0.6998 0.6829; neighbours 1 C at 1.22 Å, 1 S at 1.66 Å
C ×2 at 0.8029 0.9386 0.2227; neighbours 1 O at 1.15 Å, 1 S at 1.60 Å
C ×2 at 0.3951 0.6119 0.9058; neighbours 1 C at 1.33 Å, 1 S at 1.77 Å, 1 Pt at 2.02 Å
S ×2 at 0.6151 0.0690 0.5039; neighbours 1 C at 1.65 Å, 1 Pt at 2.27 Å, 1 S at 2.46 Å
S ×2 at 0.3123 0.2991 0.0316; neighbours 1 O at 1.44 Å, 2 C at 1.75–1.78 Å
S ×2 at 0.9209 0.0283 0.2708; neighbours 1 C at 1.60 Å, 1 Pt at 2.34 Å
S ×2 at 0.4746 0.5475 0.7715; neighbours 2 C at 1.66–1.77 Å
Br ×2 at 0.0798 0.7272 0.4195; neighbours 1 Pt at 2.41 Å
Br ×2 at 0.1091 0.8218 0.0184; neighbours 1 Pt at 2.42 Å
Br ×2 at 0.7987 0.8008 0.6510; neighbours 1 Pt at 2.41 Å
Br ×2 at 0.9553 0.4815 0.1597; neighbours 2 Pt at 2.50–2.61 Å
O ×2 at 0.3298 0.4679 0.5232; neighbours 1 C at 1.13 Å
O ×2 at 0.2264 0.1691 0.0871; neighbours 1 S at 1.44 Å
O ×2 at 0.7196 0.8767 0.1846; neighbours 1 C at 1.15 Å
O ×2 at 0.6313 0.1246 0.7797; neighbours 1 C at 1.14 Å
Volume 219.2 Å³ per formula unit, formation energy 0.093 eV/atom